# Relaxed crystal structures (calculated, from a machine-learned potential, ±0.05 eV/atom)

CuGa6Sb7Te8Cl24
Space group P-1 (No. 2), 46 atoms in the conventional cell
Cell: a = 11.592 Å, b = 11.914 Å, c = 12.286 Å, α = 111.81 °, β = 111.76 °, γ = 100.29 °
Ga ×2 at 0.0235 0.7128 0.2979; neighbours 4 Cl at 2.14–2.24 Å
Ga ×2 at 0.0827 0.7826 0.8914; neighbours 4 Cl at 2.15–2.19 Å
Ga ×2 at 0.3839 0.1683 0.7417; neighbours 4 Cl at 2.16–2.20 Å
Cu ×1 at 0.0000 0.0000 0.5000; neighbours 2 Cl at 2.19 Å
Sb ×1 at 0.5000 0.5000 0.5000; neighbours 6 Te at 3.00 Å
Sb ×2 at 0.7095 0.8015 0.8681; neighbours 3 Te at 2.85 Å
Sb ×2 at 0.6430 0.4637 0.2439; neighbours 3 Te at 2.85–2.87 Å
Sb ×2 at 0.6454 0.2231 0.4033; neighbours 3 Te at 2.85–2.89 Å
Te ×2 at 0.7616 0.4964 0.5087; neighbours 3 Sb at 2.85–3.00 Å
Te ×2 at 0.6107 0.7909 0.6132; neighbours 3 Sb at 2.85–3.02 Å
Te ×2 at 0.3919 0.4718 0.2237; neighbours 3 Sb at 2.85–3.01 Å
Te ×2 at 0.4643 0.8132 0.8659; neighbours 3 Sb at 2.86–2.89 Å
Cl ×2 at 0.0551 0.9191 0.3432; neighbours 1 Cu at 2.19 Å, 1 Ga at 2.24 Å
Cl ×2 at 0.2008 0.6843 0.2874; neighbours 1 Ga at 2.18 Å
Cl ×2 at 0.8377 0.5858 0.1205; neighbours 1 Ga at 2.14 Å
Cl ×2 at 0.0279 0.7043 0.4733; neighbours 1 Ga at 2.18 Å
Cl ×2 at 0.2781 0.9132 0.0652; neighbours 1 Ga at 2.19 Å
Cl ×2 at 0.1209 0.6522 0.7398; neighbours 1 Ga at 2.19 Å
Cl ×2 at 0.9628 0.6747 0.9437; neighbours 1 Ga at 2.15 Å
Cl ×2 at 0.9759 0.8918 0.8143; neighbours 1 Ga at 2.18 Å
Cl ×2 at 0.5195 0.3461 0.9284; neighbours 1 Ga at 2.18 Å
Cl ×2 at 0.2511 0.2295 0.6138; neighbours 1 Ga at 2.20 Å
Cl ×2 at 0.2713 0.0339 0.7791; neighbours 1 Ga at 2.17 Å
Cl ×2 at 0.4862 0.0785 0.6399; neighbours 1 Ga at 2.16 Å
Volume 1361.1 Å³ per formula unit, formation energy -0.936 eV/atom

Li3CN2
Space group P2_1/c (No. 14), 24 atoms in the conventional cell
Cell: a = 5.138 Å, b = 6.543 Å, c = 7.864 Å, β = 127.22 °
Li ×4 at 0.1025 0.0414 0.4116; neighbours 4 N at 2.00–2.10 Å
Li ×4 at 0.8154 0.6668 0.3582; neighbours 4 N at 2.06–2.36 Å
Li ×4 at 0.3287 0.7966 0.2680; neighbours 3 N at 1.91–2.00 Å
C ×4 at 0.6361 0.9546 0.1180; neighbours 2 N at 1.34 Å, 1 C at 1.62 Å
N ×4 at 0.6093 0.0037 0.2726; neighbours 1 C at 1.34 Å, 6 Li at 1.96–2.36 Å
N ×4 at 0.8814 0.8445 0.1480; neighbours 1 C at 1.34 Å, 5 Li at 1.91–2.21 Å
Volume 52.6 Å³ per formula unit, formation energy -0.481 eV/atom


# Relaxed crystal structures (±1.2 kcal/mol per atom)

### Fe3H6C6N6Cl8
Space group P-3 (No. 147), 29 atoms in the conventional cell
Cell: a = 9.825 Å, c = 6.159 Å
Fe ×1 at 0.0000 0.0000 0.0000; neighbours 6 N at 1.92 Å
Fe ×2 at 0.3333 0.6667 0.1310; neighbours 4 Cl at 2.20 Å
H ×6 at 0.0803 0.3878 0.6366; neighbours 1 C at 1.07 Å
C ×6 at 0.0589 0.2854 0.7269; neighbours 1 H at 1.07 Å, 1 N at 1.15 Å
N ×6 at 0.0369 0.1760 0.8223; neighbours 1 C at 1.15 Å, 1 Fe at 1.92 Å
Cl ×2 at 0.3333 0.6667 0.7728; neighbours 1 Fe at 2.21 Å
Cl ×6 at 0.5258 0.6313 0.2454; neighbours 1 Fe at 2.20 Å
Volume 514.9 Å³ per formula unit, formation energy -189 kcal/mol

### EuAg4Al
Space group P-6m2 (No. 187), 6 atoms in the conventional cell
Cell: a = 5.706 Å, c = 4.402 Å
Eu ×1 at 0.6667 0.3333 0.5000; neighbours 15 Ag at 3.29–3.60 Å, 3 Al at 3.29 Å, 2 Eu at 4.40 Å
Al ×1 at 0.0000 0.0000 0.5000; neighbours 9 Ag at 2.73–3.29 Å, 3 Eu at 3.29 Å
Ag ×1 at 0.3333 0.6667 0.5000; neighbours 6 Ag at 2.76 Å, 3 Al at 3.29 Å, 3 Eu at 3.29 Å
Ag ×3 at 0.6715 0.8358 0.0000; neighbours 2 Al at 2.73 Å, 6 Ag at 2.76–2.89 Å, 4 Eu at 3.60 Å
Volume 124.2 Å³ per formula unit, formation energy -23 kcal/mol

### In15SnO24
Space group C2 (No. 5), 80 atoms in the conventional cell
Cell: a = 14.262 Å, b = 10.090 Å, c = 10.104 Å, β = 134.89 °
In ×4 at 0.0000 0.2493 0.7493; neighbours 6 O at 2.16–2.22 Å
In ×4 at 0.2509 0.2490 0.2836; neighbours 6 O at 2.12–2.28 Å
In ×4 at 0.2165 0.0010 0.4668; neighbours 6 O at 2.12–2.23 Å
In ×4 at 0.2173 0.4993 0.9660; neighbours 6 O at 2.11–2.26 Å
In ×2 at 0.5000 0.4669 0.0000; neighbours 6 O at 2.13–2.23 Å
In ×4 at 0.9983 0.7496 0.7483; neighbours 6 O at 2.16–2.22 Å
In ×2 at 0.5000 0.0327 0.5000; neighbours 6 O at 2.13–2.25 Å
In ×4 at 0.7502 0.2497 0.2176; neighbours 6 O at 2.12–2.24 Å
In ×2 at 0.0000 0.0329 0.5000; neighbours 6 O at 2.13–2.22 Å
Sn ×2 at 0.0000 0.4651 0.0000; neighbours 6 O at 2.05–2.14 Å
O ×4 at 0.8684 0.6089 0.5217; neighbours 4 In at 2.12–2.21 Å
O ×4 at 0.8732 0.3977 0.7246; neighbours 1 Sn at 2.09 Å, 3 In at 2.16–2.28 Å
O ×4 at 0.8652 0.3478 0.9787; neighbours 1 Sn at 2.14 Å, 3 In at 2.14–2.23 Å
O ×4 at 0.3605 0.6552 0.4791; neighbours 4 In at 2.12–2.22 Å
O ×4 at 0.6414 0.3466 0.2603; neighbours 4 In at 2.12–2.23 Å
O ×4 at 0.1411 0.6550 0.7621; neighbours 4 In at 2.12–2.25 Å
O ×4 at 0.0958 0.1200 0.2053; neighbours 4 In at 2.13–2.23 Å
O ×4 at 0.5917 0.1129 0.9864; neighbours 1 Sn at 2.05 Å, 3 In at 2.22–2.26 Å
O ×4 at 0.5981 0.3815 0.4889; neighbours 4 In at 2.13–2.21 Å
O ×4 at 0.0957 0.3818 0.7068; neighbours 4 In at 2.13–2.21 Å
O ×4 at 0.3663 0.6092 0.2122; neighbours 4 In at 2.11–2.21 Å
O ×4 at 0.3685 0.3868 0.0228; neighbours 4 In at 2.13–2.21 Å
Volume 515.1 Å³ per formula unit, formation energy -1761 kcal/mol

### MoWTeSeS2
Space group P3m1 (No. 156), 12 atoms in the conventional cell
Cell: a = 3.267 Å, c = 34.414 Å
Te ×1 at 0.0000 0.0000 0.7157; neighbours 3 W at 2.68 Å, 6 Te at 3.27 Å
Te ×1 at 0.0000 0.0000 0.6049; neighbours 3 W at 2.68 Å, 6 Te at 3.27 Å
Mo ×1 at 0.0000 0.0000 0.1036; neighbours 6 S at 2.43 Å
Mo ×1 at 0.3333 0.6667 0.2786; neighbours 6 S at 2.43 Å
W ×1 at 0.0000 0.0000 0.4604; neighbours 6 Se at 2.52 Å
W ×1 at 0.3333 0.6667 0.6604; neighbours 6 Te at 2.68 Å, 6 W at 3.27 Å
Se ×1 at 0.3333 0.6667 0.4117; neighbours 3 W at 2.52 Å
Se ×1 at 0.3333 0.6667 0.5091; neighbours 3 W at 2.52 Å
S ×1 at 0.0000 0.0000 0.3229; neighbours 3 Mo at 2.43 Å
S ×1 at 0.3333 0.6667 0.0593; neighbours 3 Mo at 2.43 Å
S ×1 at 0.3333 0.6667 0.1480; neighbours 3 Mo at 2.43 Å
S ×1 at 0.0000 0.0000 0.2342; neighbours 3 Mo at 2.43 Å
Volume 159.1 Å³ per formula unit, formation energy -82 kcal/mol

### AgNO3
Space group R3m (No. 160), 15 atoms in the conventional cell
Cell: a = 5.068 Å, c = 8.151 Å
Ag ×3 at 0.3333 0.6667 0.6576; neighbours 9 O at 2.62–2.66 Å
N ×3 at 0.3333 0.6667 0.2424; neighbours 3 O at 1.25 Å
O ×9 at 0.6185 0.8093 0.2449; neighbours 1 N at 1.25 Å, 3 Ag at 2.62–2.66 Å
Volume 60.4 Å³ per formula unit, formation energy -31 kcal/mol

### CoFeH18C6N12
Space group P-1 (No. 2), 38 atoms in the conventional cell
Cell: a = 7.173 Å, b = 7.233 Å, c = 7.255 Å, α = 97.73 °, β = 98.10 °, γ = 97.35 °
Fe ×1 at 0.0000 0.0000 0.0000; neighbours 6 C at 1.92 Å
Co ×1 at 0.5000 0.5000 0.5000; neighbours 6 N at 1.96 Å
H ×2 at 0.3479 0.7977 0.5591; neighbours 1 N at 1.03 Å
H ×2 at 0.5578 0.3495 0.7968; neighbours 1 N at 1.03 Å
H ×2 at 0.7982 0.5563 0.3497; neighbours 1 N at 1.03 Å
H ×2 at 0.5676 0.8380 0.6658; neighbours 1 N at 1.02 Å
H ×2 at 0.6700 0.5644 0.8377; neighbours 1 N at 1.02 Å
H ×2 at 0.8414 0.6636 0.5666; neighbours 1 N at 1.02 Å
H ×2 at 0.4047 0.7236 0.7601; neighbours 1 N at 1.02 Å
H ×2 at 0.7611 0.3987 0.7229; neighbours 1 N at 1.02 Å
H ×2 at 0.7249 0.7586 0.4044; neighbours 1 N at 1.02 Å
C ×2 at 0.7635 0.8736 0.0498; neighbours 1 N at 1.17 Å, 1 Fe at 1.93 Å
C ×2 at 0.0481 0.7619 0.8772; neighbours 1 N at 1.17 Å, 1 Fe at 1.92 Å
C ×2 at 0.8810 0.0474 0.7595; neighbours 1 N at 1.17 Å, 1 Fe at 1.93 Å
N ×2 at 0.6197 0.7947 0.0765; neighbours 1 C at 1.17 Å
N ×2 at 0.0759 0.6184 0.7995; neighbours 1 C at 1.17 Å
N ×2 at 0.8025 0.0742 0.6155; neighbours 1 C at 1.17 Å
N ×2 at 0.4494 0.7380 0.6350; neighbours 3 H at 1.02 Å, 1 Co at 1.96 Å
N ×2 at 0.6361 0.4473 0.7373; neighbours 3 H at 1.02 Å, 1 Co at 1.96 Å
N ×2 at 0.7393 0.6332 0.4496; neighbours 3 H at 1.02 Å, 1 Co at 1.96 Å
Volume 365.1 Å³ per formula unit, formation energy -99 kcal/mol